Relaxed crystal structure (computed, ±0.7 kcal/mol per atom)

### LiBi2O4
Space group Aea2 (No. 41), 56 atoms in the conventional cell
Cell: a = 6.080 Å, b = 10.939 Å, c = 11.719 Å
Li ×8 at 0.7043 0.7506 0.2566; neighbours 4 O at 1.92–2.12 Å
Bi ×4 at 0.5000 0.0000 0.8152; neighbours 6 O at 2.11–2.13 Å
Bi ×8 at 0.0279 0.3298 0.5085; neighbours 6 O at 2.13–2.79 Å
Bi ×4 at 0.0000 0.0000 0.6713; neighbours 6 O at 2.20–2.60 Å
O ×8 at 0.1840 0.0845 0.8128; neighbours 1 Li at 1.92 Å, 3 Bi at 2.13–2.79 Å
O ×8 at 0.7084 0.3108 0.5928; neighbours 1 Li at 2.03 Å, 3 Bi at 2.13–2.60 Å
O ×8 at 0.6548 0.0962 0.6814; neighbours 1 Li at 1.93 Å, 3 Bi at 2.11–2.35 Å
O ×8 at 0.3995 0.3428 0.4052; neighbours 3 Bi at 2.11–2.57 Å, 1 Li at 2.12 Å
Volume 97.4 Å³ per formula unit, formation energy -205 kcal/mol

---

Relaxed crystal structures (±5 kJ/mol per atom)

Li9Co5Mn2O16
Space group P1 (No. 1), 32 atoms in the conventional cell
Cell: a = 5.616 Å, b = 6.338 Å, c = 7.468 Å, α = 88.95 °, β = 79.20 °, γ = 77.24 °
Li ×1 at 0.3854 0.6316 0.8800
Li ×1 at 0.6310 0.8725 0.6309
Li ×1 at 0.6161 0.3764 0.1263
Li ×1 at 0.8542 0.6377 0.8808
Li ×1 at 0.8789 0.1207 0.3716
Li ×1 at 0.1341 0.3685 0.1296
Li ×1 at 0.1213 0.8744 0.6248
Li ×1 at 0.3789 0.1190 0.3579
Li ×1 at 0.5017 0.9955 0.0023
Mn ×1 at 0.9961 0.9988 0.0036
Mn ×1 at 0.2555 0.2486 0.7520
Co ×1 at 0.5003 0.5003 0.4991
Co ×1 at 0.7480 0.7503 0.2486
Co ×1 at 0.7496 0.2496 0.7514
Co ×1 at 0.9993 0.5006 0.4993
Co ×1 at 0.2518 0.7500 0.2482
O ×1 at 0.2950 0.9574 0.8153
O ×1 at 0.5551 0.2036 0.5768
O ×1 at 0.5573 0.6890 0.0800
O ×1 at 0.8201 0.9540 0.8193
O ×1 at 0.8039 0.4573 0.3270
O ×1 at 0.0544 0.7062 0.0722
O ×1 at 0.0560 0.2060 0.5754
O ×1 at 0.3036 0.4549 0.3264
O ×1 at 0.4382 0.3117 0.9177
O ×1 at 0.6957 0.5439 0.6735
O ×1 at 0.7057 0.0492 0.1809
O ×1 at 0.9475 0.2965 0.9262
O ×1 at 0.9452 0.7927 0.4251
O ×1 at 0.1797 0.0478 0.1805
O ×1 at 0.1943 0.5436 0.6747
O ×1 at 0.4462 0.7917 0.4226
Volume 254.6 Å³ per formula unit, formation energy -5909 kJ/mol

LaPt5
Space group P6/mmm (No. 191), 6 atoms in the conventional cell
Cell: a = 5.383 Å, c = 4.361 Å
La ×1 at 0.0000 0.0000 0.0000
Pt ×2 at 0.3333 0.6667 0.0000
Pt ×3 at 0.5000 0.0000 0.5000
Volume 109.4 Å³ per formula unit, formation energy -401 kJ/mol
Same arrangement of atoms: YCo5, HoFe5, GdFe5, SrAu5

CaSb2O4
Space group Cc (No. 9), 28 atoms in the conventional cell
Cell: a = 9.463 Å, b = 9.363 Å, c = 6.033 Å, β = 116.09 °
Ca ×4 at 0.2818 0.8138 0.6380
Sb ×4 at 0.9896 0.3734 0.2368
Sb ×4 at 0.9577 0.0513 0.4412
O ×4 at 0.5130 0.2733 0.5178
O ×4 at 0.3261 0.0283 0.4660
O ×4 at 0.3577 0.2593 0.8323
O ×4 at 0.3236 0.4621 0.1179
Volume 120.0 Å³ per formula unit, formation energy -1321 kJ/mol

Be3H4P2O10
Space group C2/c (No. 15), 76 atoms in the conventional cell
Cell: a = 15.898 Å, b = 4.545 Å, c = 9.484 Å, β = 94.38 °
Be ×8 at 0.7522 0.0513 0.8425
Be ×4 at 0.0000 0.1973 0.7500
P ×8 at 0.8449 0.0480 0.6034
H ×8 at 0.9357 0.6155 0.8123
H ×8 at 0.9092 0.6528 0.4068
O ×8 at 0.8246 0.3730 0.6056
O ×8 at 0.6665 0.5774 0.5457
O ×8 at 0.9544 0.5694 0.3548
O ×8 at 0.7193 0.6101 0.3030
O ×8 at 0.9335 0.9856 0.6673
Volume 170.8 Å³ per formula unit, formation energy -4291 kJ/mol

Ni2W3N
Space group P4_132 (No. 213), 24 atoms in the conventional cell
Cell: a = 6.625 Å
Ni ×8 at 0.0656 0.0656 0.0656
W ×12 at 0.2003 0.4503 0.1250
N ×4 at 0.3750 0.3750 0.3750
Volume 72.7 Å³ per formula unit, formation energy -103 kJ/mol
Same arrangement of atoms: Ni2Mo3N, Al2Nb3N

SrNdMn2O5
Space group Cm (No. 8), 36 atoms in the conventional cell
Cell: a = 7.644 Å, b = 16.216 Å, c = 5.351 Å, β = 134.14 °
Sr ×4 at 0.2596 0.3622 0.5037
Nd ×4 at 0.2304 0.1390 0.4641
Mn ×4 at 0.2468 0.2498 0.9932
Mn ×2 at 0.8026 0.5000 0.0194
Mn ×2 at 0.2010 0.5000 0.9024
O ×2 at 0.8306 0.5000 0.6500
O ×2 at 0.1526 0.5000 0.4791
O ×4 at 0.3199 0.3839 0.0746
O ×4 at 0.2109 0.1172 0.0045
O ×4 at 0.4989 0.2434 0.4962
O ×4 at 0.9899 0.2641 0.9804
Volume 119.0 Å³ per formula unit, formation energy -2407 kJ/mol

LuZrCo2
Space group Fm-3m (No. 225), 16 atoms in the conventional cell
Cell: a = 6.452 Å
Lu ×4 at 0.0000 0.0000 0.0000
Zr ×4 at 0.5000 0.5000 0.5000
Co ×8 at 0.7500 0.2500 0.7500
Volume 67.1 Å³ per formula unit, formation energy -114 kJ/mol
Same arrangement of atoms: PaFe2Al, DyScRu2, SmPd2Cd, LaAg2Tl

CaWSi2O6
Space group P-1 (No. 2), 20 atoms in the conventional cell
Cell: a = 5.105 Å, b = 6.733 Å, c = 6.839 Å, α = 78.89 °, β = 79.04 °, γ = 78.93 °
Ca ×2 at 0.7336 0.7148 0.2875
Si ×2 at 0.2721 0.4001 0.2127
Si ×2 at 0.2174 0.8046 0.6105
W ×2 at 0.2819 0.9339 0.0732
O ×2 at 0.5266 0.3825 0.3351
O ×2 at 0.9799 0.6686 0.6108
O ×2 at 0.1722 0.6334 0.1292
O ×2 at 0.3143 0.9143 0.3892
O ×2 at 0.8653 0.0536 0.2160
O ×2 at 0.6546 0.7531 0.9492
Volume 111.7 Å³ per formula unit, formation energy -2563 kJ/mol